# Crystal structures (calculated, ±3 kJ/mol per atom)

### Rb3Ru2NCl8O2
Space group Cm (No. 8), 32 atoms in the conventional cell
Cell: a = 15.986 Å, b = 7.640 Å, c = 8.276 Å, β = 120.81 °
Rb ×2 at 0.6480 0.5000 0.0587; neighbours 1 O at 3.12 Å, 8 Cl at 3.25–3.38 Å
Rb ×2 at 0.8551 0.0000 0.9541; neighbours 8 Cl at 3.28–3.34 Å, 1 O at 3.44 Å
Rb ×2 at 0.5008 0.0000 0.5016; neighbours 8 Cl at 3.26–3.30 Å, 2 N at 3.82 Å
Ru ×2 at 0.6185 0.5000 0.5070; neighbours 1 O at 1.71 Å, 1 N at 1.86 Å, 4 Cl at 2.36–2.39 Å
Ru ×2 at 0.8835 0.0000 0.4997; neighbours 1 O at 1.71 Å, 1 N at 1.87 Å, 4 Cl at 2.36–2.39 Å
N ×2 at 0.9987 0.0000 0.4934; neighbours 2 Ru at 1.86 Å, 2 Rb at 3.82 Å
Cl ×4 at 0.6769 0.7161 0.7438; neighbours 1 Ru at 2.36 Å, 3 Rb at 3.28–3.31 Å
Cl ×4 at 0.8258 0.7798 0.2613; neighbours 1 Ru at 2.39 Å, 3 Rb at 3.25–3.28 Å
Cl ×4 at 0.5531 0.7198 0.2683; neighbours 1 Ru at 2.39 Å, 3 Rb at 3.27–3.34 Å
Cl ×4 at 0.9474 0.7832 0.7357; neighbours 1 Ru at 2.36 Å, 3 Rb at 3.29–3.38 Å
O ×2 at 0.7198 0.5000 0.4873; neighbours 1 Ru at 1.71 Å, 1 Rb at 3.12 Å
O ×2 at 0.7720 0.0000 0.4800; neighbours 1 Ru at 1.71 Å, 1 Rb at 3.44 Å
Volume 434.0 Å³ per formula unit, formation energy -1574 kJ/mol

### ReNCl4O3
Space group P2_1/c (No. 14), 72 atoms in the conventional cell
Cell: a = 9.282 Å, b = 10.519 Å, c = 14.577 Å, β = 94.96 °
Re ×4 at 0.9117 0.2165 0.7815; neighbours 2 O at 1.69 Å, 4 Cl at 2.28–2.60 Å
Re ×4 at 0.7154 0.7713 0.9690; neighbours 2 O at 1.69 Å, 4 Cl at 2.29–2.54 Å
N ×4 at 0.3498 0.8606 0.5117; neighbours 1 O at 1.08 Å
N ×4 at 0.3203 0.4931 0.2662; neighbours 1 O at 1.08 Å
Cl ×4 at 0.4255 0.0937 0.6089; neighbours 1 Re at 2.50 Å
Cl ×4 at 0.3518 0.7086 0.2035; neighbours 1 Re at 2.60 Å
Cl ×4 at 0.9575 0.4087 0.8680; neighbours 1 Re at 2.40 Å
Cl ×4 at 0.8972 0.1436 0.1567; neighbours 1 Re at 2.34 Å
Cl ×4 at 0.1147 0.8758 0.0791; neighbours 1 Re at 2.28 Å
Cl ×4 at 0.6751 0.6555 0.0977; neighbours 1 Re at 2.29 Å
Cl ×4 at 0.3158 0.3679 0.6721; neighbours 1 Re at 2.29 Å
Cl ×4 at 0.5412 0.3471 0.5172; neighbours 1 Re at 2.54 Å
O ×4 at 0.1747 0.8991 0.2835; neighbours 1 Re at 1.70 Å
O ×4 at 0.4018 0.0323 0.8208; neighbours 1 N at 1.08 Å
O ×4 at 0.8710 0.6977 0.9477; neighbours 1 Re at 1.69 Å
O ×4 at 0.2403 0.8681 0.4799; neighbours 1 N at 1.08 Å
O ×4 at 0.0886 0.3197 0.2774; neighbours 1 Re at 1.69 Å
O ×4 at 0.2293 0.4021 0.4697; neighbours 1 Re at 1.70 Å
Volume 177.2 Å³ per formula unit, formation energy -580 kJ/mol

### RhN7ClO6
Space group P1 (No. 1), 15 atoms in the conventional cell
Cell: a = 5.983 Å, b = 6.325 Å, c = 7.081 Å, α = 107.04 °, β = 91.65 °, γ = 99.81 °
Rh ×1 at 0.0275 0.4151 0.0692; neighbours 3 N at 1.70–2.03 Å, 2 O at 2.25 Å
N ×1 at 0.3270 0.4436 0.3220; neighbours 1 O at 1.12 Å
N ×1 at 0.2206 0.4611 0.9066; neighbours 1 Rh at 1.70 Å
N ×1 at 0.9484 0.1399 0.0590; neighbours 1 Rh at 1.70 Å
N ×1 at 0.7393 0.4606 0.9393; neighbours 1 Cl at 1.64 Å, 1 Rh at 2.03 Å
N ×1 at 0.4332 0.1084 0.6074
N ×1 at 0.9373 0.7429 0.3778; neighbours 3 O at 1.21–1.28 Å
N ×1 at 0.4882 0.9876 0.1452; neighbours 2 O at 1.19 Å
Cl ×1 at 0.7826 0.6284 0.8012; neighbours 1 N at 1.64 Å
O ×1 at 0.8534 0.5346 0.3500; neighbours 1 N at 1.28 Å, 1 Rh at 2.26 Å
O ×1 at 0.3241 0.5714 0.4697; neighbours 1 N at 1.12 Å
O ×1 at 0.8978 0.8912 0.5172; neighbours 1 N at 1.21 Å
O ×1 at 0.0680 0.7797 0.2467; neighbours 1 N at 1.28 Å, 1 Rh at 2.25 Å
O ×1 at 0.5458 0.8398 0.1968; neighbours 1 N at 1.20 Å
O ×1 at 0.4077 0.9969 0.9926; neighbours 1 N at 1.19 Å
Volume 251.6 Å³ per formula unit, formation energy 1394 kJ/mol

### RhWN5ClO4
Space group P1 (No. 1), 48 atoms in the conventional cell
Cell: a = 5.129 Å, b = 9.838 Å, c = 16.327 Å, α = 82.34 °, β = 83.35 °, γ = 84.74 °
Rh ×1 at 0.8330 0.5212 0.8353; neighbours 6 N at 1.99–2.08 Å, 1 O at 2.48 Å
Rh ×1 at 0.6218 0.9283 0.3817; neighbours 4 N at 1.86–1.96 Å, 2 O at 2.16–2.41 Å, 1 Cl at 3.01 Å
Rh ×1 at 0.9743 0.4309 0.1674; neighbours 4 N at 1.66–2.06 Å, 2 Cl at 2.94–3.03 Å
Rh ×1 at 0.7353 0.9313 0.7466; neighbours 5 N at 1.97–2.14 Å, 2 O at 2.08–2.49 Å
W ×1 at 0.9474 0.4485 0.5013; neighbours 4 O at 1.71–1.88 Å
W ×1 at 0.0238 0.2207 0.9978; neighbours 4 O at 1.74–1.99 Å, 2 N at 2.10–2.21 Å
W ×1 at 0.5051 0.6167 0.3793; neighbours 4 O at 1.70–1.94 Å, 1 N at 2.10 Å
W ×1 at 0.4882 0.0194 0.9603; neighbours 5 O at 1.72–2.19 Å
N ×1 at 0.4365 0.5201 0.8346; neighbours 1 N at 1.10 Å, 1 Rh at 2.04 Å
N ×1 at 0.8522 0.9700 0.4532; neighbours 1 Cl at 1.68 Å, 1 Rh at 1.86 Å
N ×1 at 0.8025 0.3228 0.0913; neighbours 1 Cl at 1.63 Å, 1 Rh at 2.06 Å, 1 W at 2.10 Å
N ×1 at 0.1350 0.9335 0.7481; neighbours 1 N at 1.10 Å, 1 Rh at 2.05 Å
N ×1 at 0.3280 0.4484 0.1168; neighbours 1 Cl at 1.68 Å, 1 Rh at 1.92 Å
N ×1 at 0.7362 0.1234 0.6909; neighbours 1 Cl at 1.66 Å, 1 Rh at 1.99 Å
N ×1 at 0.7790 0.6211 0.9389; neighbours 1 Cl at 1.67 Å, 1 Rh at 2.05 Å
N ×1 at 0.3310 0.8103 0.4055; neighbours 1 Cl at 1.67 Å, 1 Rh at 1.95 Å, 1 W at 2.10 Å
N ×1 at 0.2231 0.5182 0.8322; neighbours 1 N at 1.10 Å, 1 Rh at 1.99 Å
N ×1 at 0.1785 0.9263 0.2176; neighbours 1 N at 1.10 Å
N ×1 at 0.9587 0.3526 0.2643; neighbours 1 Rh at 1.66 Å
N ×1 at 0.3503 0.9284 0.7479; neighbours 1 N at 1.10 Å, 1 Rh at 1.98 Å
N ×1 at 0.8759 0.3750 0.7529; neighbours 1 O at 1.30 Å, 1 Rh at 2.08 Å
N ×1 at 0.6409 0.0599 0.2866; neighbours 1 O at 1.39 Å, 1 Rh at 1.88 Å
N ×1 at 0.8253 0.6128 0.1282; neighbours 1 O at 1.13 Å, 1 Rh at 1.94 Å
N ×1 at 0.8117 0.7129 0.7680; neighbours 1 O at 1.34 Å, 2 Rh at 2.05–2.14 Å
N ×1 at 0.1332 0.8387 0.1879; neighbours 1 N at 1.10 Å
N ×1 at 0.7989 0.8368 0.6464; neighbours 1 O at 1.32 Å, 1 Rh at 1.97 Å
N ×1 at 0.8407 0.3244 0.8876; neighbours 1 O at 1.35 Å, 1 Rh at 2.01 Å, 1 W at 2.21 Å
N ×1 at 0.4297 0.1042 0.4025; neighbours 1 O at 1.30 Å, 1 Rh at 1.96 Å
Cl ×1 at 0.5022 0.2950 0.1300; neighbours 2 N at 1.63–1.68 Å, 2 Rh at 2.94–3.03 Å
Cl ×1 at 0.5010 0.1709 0.6286; neighbours 1 N at 1.66 Å
Cl ×1 at 0.0164 0.7200 0.9498; neighbours 1 N at 1.67 Å
Cl ×1 at 0.0886 0.8464 0.4783; neighbours 2 N at 1.67–1.68 Å, 1 Rh at 3.01 Å
O ×1 at 0.7628 0.5195 0.5815; neighbours 1 W at 1.71 Å
O ×1 at 0.2257 0.1026 0.0605; neighbours 2 W at 1.78–2.19 Å
O ×1 at 0.4073 0.5831 0.2885; neighbours 1 W at 1.70 Å
O ×1 at 0.4321 0.8559 0.0063; neighbours 1 W at 1.72 Å
O ×1 at 0.7705 0.7268 0.3516; neighbours 1 W at 1.80 Å, 1 Rh at 2.16 Å
O ×1 at 0.6739 0.9961 0.8638; neighbours 1 W at 1.77 Å, 1 Rh at 2.08 Å
O ×1 at 0.0524 0.2823 0.5342; neighbours 1 W at 1.71 Å
O ×1 at 0.7193 0.1049 0.0108; neighbours 2 W at 1.84–1.99 Å
O ×1 at 0.8374 0.7116 0.6854; neighbours 2 N at 1.32–1.34 Å, 1 Rh at 2.49 Å
O ×1 at 0.6955 0.7051 0.1472; neighbours 1 N at 1.13 Å
O ×1 at 0.4836 0.1594 0.3264; neighbours 2 N at 1.30–1.39 Å, 1 Rh at 2.41 Å
O ×1 at 0.8779 0.2747 0.8134; neighbours 2 N at 1.30–1.35 Å, 1 Rh at 2.48 Å
O ×1 at 0.7220 0.4577 0.4172; neighbours 2 W at 1.88–1.91 Å
O ×1 at 0.2068 0.3637 0.9806; neighbours 1 W at 1.74 Å
O ×1 at 0.2302 0.5546 0.4646; neighbours 2 W at 1.86–1.94 Å
O ×1 at 0.1983 0.1131 0.9099; neighbours 2 W at 1.89–1.98 Å
Volume 202.1 Å³ per formula unit, formation energy 132 kJ/mol